Crystal structures (computed, ±0.03 eV per atom)

### Li2MnO2F
Space group C2 (No. 5), 48 atoms in the conventional cell
Cell: a = 5.058 Å, b = 8.696 Å, c = 9.641 Å, β = 100.09 °
Li ×2 at 0.0000 0.9544 0.0000; neighbours 4 O at 1.98–2.32 Å, 2 F at 2.06 Å
Li ×2 at 0.5000 0.1040 0.0000; neighbours 4 O at 1.98–2.14 Å, 2 F at 2.01 Å
Li ×2 at 0.5000 0.9627 0.5000; neighbours 4 O at 2.04–2.14 Å, 2 F at 2.09 Å
Li ×2 at 0.5000 0.6418 0.5000; neighbours 2 F at 2.01 Å, 4 O at 2.15–2.18 Å
Li ×4 at 0.7137 0.7981 0.7497; neighbours 4 O at 1.92–2.13 Å, 2 F at 2.08–2.12 Å
Li ×4 at 0.7481 0.1193 0.7470; neighbours 4 O at 1.93–2.31 Å, 2 F at 2.09 Å
Mn ×2 at 0.5000 0.7723 0.0000; neighbours 4 O at 1.93–1.95 Å, 2 F at 2.20 Å
Mn ×2 at 0.0000 0.8199 0.5000; neighbours 4 O at 1.88–1.97 Å, 2 F at 2.13 Å, 2 Mn at 2.81 Å
Mn ×4 at 0.2260 0.9624 0.7545; neighbours 4 O at 1.90–1.95 Å, 2 F at 2.19–2.21 Å, 1 Mn at 2.81 Å
O ×4 at 0.5670 0.9338 0.8740; neighbours 2 Mn at 1.92 Å, 4 Li at 1.92–2.32 Å
O ×4 at 0.3940 0.6156 0.1240; neighbours 2 Mn at 1.94 Å, 4 Li at 1.98–2.14 Å
O ×4 at 0.8856 0.9655 0.6342; neighbours 2 Mn at 1.90–1.97 Å, 4 Li at 1.93–2.15 Å
O ×4 at 0.3319 0.8144 0.6231; neighbours 2 Mn at 1.88–1.95 Å, 4 Li at 2.04–2.18 Å
F ×4 at 0.9103 0.7749 0.1235; neighbours 4 Li at 2.01–2.09 Å, 2 Mn at 2.19 Å
F ×4 at 0.8678 0.6382 0.6188; neighbours 4 Li at 2.01–2.12 Å, 2 Mn at 2.13–2.21 Å
Volume 52.2 Å³ per formula unit, formation energy -14.64 eV per formula unit

### LiMn6O4F8
Space group P1 (No. 1), 19 atoms in the conventional cell
Cell: a = 5.064 Å, b = 5.210 Å, c = 8.091 Å, α = 90.39 °, β = 93.59 °, γ = 97.43 °
Li ×1 at 0.9539 0.8815 0.4527; neighbours 5 F at 1.96–2.25 Å, 1 O at 1.98 Å
Mn ×1 at 0.5143 0.4177 0.9451; neighbours 3 O at 1.85–1.98 Å, 3 F at 2.01–2.21 Å
Mn ×1 at 0.4794 0.9058 0.7358; neighbours 3 O at 1.87–2.02 Å, 3 F at 1.91–2.31 Å
Mn ×1 at 0.5048 0.1515 0.3408; neighbours 2 O at 1.83–1.97 Å, 4 F at 1.94–2.24 Å
Mn ×1 at 0.8977 0.3755 0.6559; neighbours 3 O at 2.09–2.36 Å, 4 F at 2.14–2.43 Å
Mn ×1 at 0.0755 0.4619 0.2485; neighbours 5 F at 2.00–2.19 Å, 1 O at 2.08 Å
Mn ×1 at 0.0147 0.9726 0.0098; neighbours 4 F at 2.10–2.28 Å, 2 O at 2.10–2.22 Å
O ×1 at 0.7089 0.1341 0.8754; neighbours 4 Mn at 1.87–2.36 Å
O ×1 at 0.6551 0.6090 0.7719; neighbours 3 Mn at 1.85–2.09 Å
O ×1 at 0.6617 0.0548 0.5360; neighbours 3 Mn at 1.83–2.12 Å, 1 Li at 1.98 Å
O ×1 at 0.3365 0.2553 0.1302; neighbours 4 Mn at 1.94–2.22 Å
F ×1 at 0.7669 0.5210 0.4082; neighbours 1 Li at 2.01 Å, 3 Mn at 2.14–2.24 Å
F ×1 at 0.8132 0.6224 0.0903; neighbours 3 Mn at 2.04–2.10 Å
F ×1 at 0.8176 0.0905 0.2272; neighbours 3 Mn at 1.94–2.20 Å, 1 Li at 2.25 Å
F ×1 at 0.2066 0.2610 0.4583; neighbours 3 Mn at 1.98–2.43 Å, 1 Li at 2.21 Å
F ×1 at 0.2802 0.6988 0.9565; neighbours 3 Mn at 2.01–2.31 Å
F ×1 at 0.1670 0.7212 0.6235; neighbours 2 Mn at 1.91–2.14 Å, 1 Li at 1.96 Å
F ×1 at 0.2391 0.8252 0.3037; neighbours 1 Li at 1.99 Å, 2 Mn at 2.00–2.04 Å
F ×1 at 0.2125 0.1652 0.7886; neighbours 4 Mn at 2.09–2.28 Å
Volume 211.3 Å³ per formula unit, formation energy -48.68 eV per formula unit

### Li3MnO2F
Space group P-1 (No. 2), 14 atoms in the conventional cell
Cell: a = 5.271 Å, b = 5.336 Å, c = 5.682 Å, α = 64.21 °, β = 85.45 °, γ = 81.87 °
Li ×2 at 0.8872 0.2225 0.3780; neighbours 3 O at 1.91–1.99 Å, 1 F at 2.13 Å
Li ×2 at 0.8379 0.8263 0.9858; neighbours 2 O at 1.87–1.89 Å, 2 F at 1.89–1.99 Å
Li ×2 at 0.5922 0.9580 0.3107; neighbours 1 F at 1.86 Å, 3 O at 1.91–2.02 Å
Mn ×2 at 0.6583 0.5064 0.6977; neighbours 3 O at 2.02–2.08 Å, 1 F at 2.09 Å
O ×2 at 0.7467 0.8833 0.6491; neighbours 5 Li at 1.89–2.00 Å, 1 Mn at 2.02 Å
O ×2 at 0.7046 0.5821 0.3069; neighbours 3 Li at 1.87–2.02 Å, 2 Mn at 2.04–2.08 Å
F ×2 at 0.8019 0.1731 0.0415; neighbours 4 Li at 1.86–2.13 Å, 1 Mn at 2.09 Å
Volume 71.2 Å³ per formula unit, formation energy -15.91 eV per formula unit